Relaxed crystal structures (calculated, from a machine-learned potential, ±0.9 kcal/mol per atom)

### UN2Br4O4
Space group P1 (No. 1), 11 atoms in the conventional cell
Cell: a = 6.753 Å, b = 6.784 Å, c = 6.984 Å, α = 111.04 °, β = 105.37 °, γ = 110.52 °
U ×1 at 0.0071 0.0070 0.0003
Br ×1 at 0.2689 0.0221 0.7430
Br ×1 at 0.7644 0.0186 0.2724
Br ×1 at 0.2796 0.5222 0.2584
Br ×1 at 0.7454 0.4961 0.7267
N ×1 at 0.7176 0.6048 0.3682
N ×1 at 0.2310 0.3438 0.6310
O ×1 at 0.2186 0.9904 0.1962
O ×1 at 0.7990 0.0270 0.8042
O ×1 at 0.7345 0.4757 0.2346
O ×1 at 0.2339 0.4922 0.7651
Volume 250.2 Å³ per formula unit, formation energy -248 kcal/mol

### UN2Br4O4
Space group P-1 (No. 2), 11 atoms in the conventional cell
Cell: a = 5.344 Å, b = 6.473 Å, c = 7.755 Å, α = 79.53 °, β = 88.60 °, γ = 71.47 °
U ×1 at 0.5000 0.0000 0.0000
Br ×2 at 0.3050 0.3528 0.1612
Br ×2 at 0.3335 0.2537 0.6781
N ×2 at 0.9084 0.1406 0.3422
O ×2 at 0.1338 0.9629 0.0153
O ×2 at 0.8531 0.2061 0.4653
Volume 250.0 Å³ per formula unit, formation energy -170 kcal/mol

### PNBr2
Space group P-1 (No. 2), 40 atoms in the conventional cell
Cell: a = 9.318 Å, b = 10.278 Å, c = 11.870 Å, α = 75.50 °, β = 67.02 °, γ = 86.15 °
P ×2 at 0.7901 0.3159 0.5961
P ×2 at 0.3366 0.0072 0.8569
P ×2 at 0.3565 0.9566 0.3381
P ×2 at 0.5970 0.4815 0.7519
P ×2 at 0.3357 0.2964 0.8306
Br ×2 at 0.6459 0.6617 0.3645
Br ×2 at 0.8879 0.6159 0.0784
Br ×2 at 0.8795 0.0492 0.1522
Br ×2 at 0.2881 0.4772 0.1323
Br ×2 at 0.0092 0.7277 0.3524
Br ×2 at 0.4970 0.6723 0.6980
Br ×2 at 0.7864 0.9110 0.7472
Br ×2 at 0.8911 0.3533 0.3923
Br ×2 at 0.2785 0.9898 0.5253
Br ×2 at 0.6434 0.1458 0.9884
N ×2 at 0.3171 0.1432 0.8975
N ×2 at 0.7205 0.4532 0.6258
N ×2 at 0.4682 0.9919 0.7291
N ×2 at 0.5337 0.6279 0.1559
N ×2 at 0.3282 0.8073 0.3412
Volume 101.3 Å³ per formula unit, formation energy -32 kcal/mol

### PNBr2
Space group P4_2/n (No. 86), 32 atoms in the conventional cell, origin choice 2
Cell: a = 11.152 Å, c = 6.145 Å
P ×8 at 0.2950 0.0805 0.6914
Br ×8 at 0.3600 0.0556 0.3623
Br ×8 at 0.9024 0.1940 0.6665
N ×8 at 0.6593 0.6176 0.3339
Volume 95.5 Å³ per formula unit, formation energy -33 kcal/mol
Same arrangement of atoms: PNCl2